Relaxed crystal structure (calculated, ±0.7 kcal/mol per atom)

BaMg14VO16
Space group Amm2 (No. 38), 64 atoms in the conventional cell
Cell: a = 4.233 Å, b = 12.434 Å, c = 12.411 Å
Ba ×2 at 0.0000 0.5000 0.9808; neighbours 8 O at 2.26–3.46 Å
Mg ×4 at 0.0000 0.7435 0.2462; neighbours 6 O at 1.92–2.25 Å
Mg ×4 at 0.5000 0.8710 0.1212; neighbours 6 O at 2.12–2.36 Å
Mg ×4 at 0.5000 0.6195 0.3774; neighbours 6 O at 2.05–2.29 Å
Mg ×4 at 0.5000 0.6458 0.8604; neighbours 5 O at 1.96–2.20 Å
Mg ×4 at 0.5000 0.3732 0.1361; neighbours 6 O at 1.94–2.36 Å
Mg ×2 at 0.0000 0.5000 0.7369; neighbours 6 O at 2.08–2.40 Å
Mg ×4 at 0.0000 0.2427 0.9980; neighbours 6 O at 2.12–2.28 Å
Mg ×2 at 0.0000 0.5000 0.2536; neighbours 6 O at 2.12–2.23 Å
V ×2 at 0.0000 0.5000 0.4995; neighbours 6 O at 2.12–2.17 Å
O ×4 at 0.0000 0.1235 0.1234; neighbours 5 Mg at 2.08–2.25 Å, 1 V at 2.17 Å
O ×4 at 0.0000 0.3499 0.8586; neighbours 5 Mg at 1.92–2.40 Å, 1 Ba at 2.41 Å
O ×4 at 0.0000 0.3776 0.3764; neighbours 5 Mg at 2.12–2.21 Å, 1 V at 2.16 Å
O ×4 at 0.0000 0.6355 0.1356; neighbours 5 Mg at 1.92–2.28 Å, 1 Ba at 2.56 Å
O ×2 at 0.5000 0.5000 0.7605; neighbours 6 Mg at 2.14–2.36 Å, 2 Ba at 3.46 Å
O ×4 at 0.5000 0.2463 0.9953; neighbours 6 Mg at 2.12–2.36 Å
O ×2 at 0.5000 0.5000 0.2638; neighbours 6 Mg at 2.05–2.23 Å
O ×2 at 0.5000 0.5000 0.5060; neighbours 2 V at 2.12 Å, 4 Mg at 2.15–2.18 Å
O ×4 at 0.5000 0.7471 0.2442; neighbours 6 Mg at 1.96–2.29 Å
O ×2 at 0.5000 0.5000 0.0449; neighbours 2 Mg at 1.94 Å, 2 Ba at 2.26 Å
Volume 326.6 Å³ per formula unit, formation energy -2117 kcal/mol

Relaxed crystal structures (±3 kJ/mol per atom)

### Ba3MgV4O14
Space group P2_1/c (No. 14), 88 atoms in the conventional cell
Cell: a = 7.107 Å, b = 13.859 Å, c = 14.017 Å, β = 109.02 °
Ba ×4 at 0.3916 0.0557 0.7186; neighbours 11 O at 2.74–3.57 Å
Ba ×4 at 0.9415 0.2714 0.7053; neighbours 11 O at 2.62–3.51 Å
Ba ×4 at 0.2752 0.1087 0.0160; neighbours 10 O at 2.61–3.61 Å
Mg ×4 at 0.6215 0.0975 0.5068; neighbours 6 O at 2.03–2.27 Å
V ×4 at 0.9011 0.0288 0.7419; neighbours 4 O at 1.66–1.82 Å
V ×4 at 0.8929 0.8913 0.5499; neighbours 4 O at 1.65–1.83 Å
V ×4 at 0.5136 0.3128 0.7675; neighbours 4 O at 1.68–1.80 Å
V ×4 at 0.6979 0.1702 0.9503; neighbours 4 O at 1.66–1.84 Å
O ×4 at 0.0947 0.1008 0.8023; neighbours 1 V at 1.69 Å, 3 Ba at 2.77–2.85 Å
O ×4 at 0.8026 0.9781 0.8218; neighbours 1 V at 1.66 Å, 3 Ba at 2.78–3.48 Å
O ×4 at 0.7237 0.0990 0.6600; neighbours 1 V at 1.71 Å, 1 Mg at 2.03 Å, 2 Ba at 2.80 Å
O ×4 at 0.0072 0.9425 0.6761; neighbours 2 V at 1.82–1.83 Å, 2 Ba at 2.85–3.04 Å
O ×4 at 0.6640 0.9464 0.4860; neighbours 1 V at 1.76 Å, 2 Mg at 2.15 Å, 1 Ba at 2.77 Å
O ×4 at 0.8540 0.7787 0.5759; neighbours 1 V at 1.65 Å, 2 Ba at 2.70–2.94 Å
O ×4 at 0.0537 0.8927 0.4842; neighbours 1 V at 1.69 Å, 1 Mg at 2.27 Å, 2 Ba at 3.51–3.57 Å
O ×4 at 0.3036 0.2562 0.6966; neighbours 1 V at 1.69 Å, 3 Ba at 2.62–3.10 Å
O ×4 at 0.6031 0.3767 0.6899; neighbours 1 V at 1.68 Å, 3 Ba at 2.76–2.79 Å
O ×4 at 0.4919 0.3911 0.8552; neighbours 1 V at 1.68 Å, 1 Mg at 2.03 Å, 1 Ba at 2.74 Å
O ×4 at 0.6932 0.2215 0.8284; neighbours 2 V at 1.80–1.84 Å, 2 Ba at 2.92–3.18 Å
O ×4 at 0.5426 0.0743 0.9239; neighbours 1 V at 1.69 Å, 3 Ba at 2.67–2.85 Å
O ×4 at 0.9188 0.1338 0.0268; neighbours 1 V at 1.66 Å, 3 Ba at 2.61–3.61 Å
O ×4 at 0.6104 0.2506 0.0157; neighbours 1 V at 1.69 Å, 1 Mg at 2.11 Å, 2 Ba at 2.94–3.09 Å
Volume 326.3 Å³ per formula unit, formation energy -6178 kJ/mol

### BaMg6VO8
Space group Cm (No. 8), 32 atoms in the conventional cell
Cell: a = 5.790 Å, b = 5.790 Å, c = 11.261 Å, β = 90.27 °
Ba ×2 at 0.4963 0.0000 0.9528; neighbours 5 O at 2.58–2.93 Å
Mg ×2 at 0.0008 0.0000 0.4773; neighbours 6 O at 2.05–2.23 Å
Mg ×2 at 0.5007 0.0000 0.4736; neighbours 6 O at 1.96–2.46 Å
Mg ×4 at 0.2524 0.2505 0.6661; neighbours 5 O at 2.03–2.07 Å
Mg ×4 at 0.7490 0.7501 0.2798; neighbours 6 O at 2.05–2.32 Å
V ×2 at 0.9973 0.0000 0.0946; neighbours 5 O at 2.05–2.16 Å
O ×2 at 0.0026 0.0000 0.6756; neighbours 5 Mg at 2.05–2.23 Å
O ×2 at 0.9990 0.0000 0.2867; neighbours 5 Mg at 2.05–2.15 Å, 1 V at 2.16 Å
O ×2 at 0.5025 0.0000 0.6924; neighbours 5 Mg at 2.07–2.46 Å, 1 Ba at 2.93 Å
O ×2 at 0.4991 0.0000 0.2992; neighbours 5 Mg at 1.96–2.06 Å
O ×4 at 0.7473 0.7501 0.0921; neighbours 2 V at 2.05 Å, 1 Mg at 2.11 Å, 2 Ba at 2.58 Å
O ×4 at 0.2508 0.2503 0.4858; neighbours 6 Mg at 2.03–2.32 Å
Volume 188.8 Å³ per formula unit, formation energy -4343 kJ/mol